## Crystal structures (calculated, from a machine-learned potential, ±4 kJ/mol per atom)

### TlPF6
Space group Pa-3 (No. 205), 32 atoms in the conventional cell
Cell: a = 7.775 Å
Tl ×4 at 0.5000 0.5000 0.5000; neighbours 6 F at 3.01 Å
P ×4 at 0.0000 0.0000 0.0000; neighbours 6 F at 1.61 Å
F ×24 at 0.1324 0.1429 0.9312; neighbours 1 P at 1.61 Å, 1 Tl at 3.01 Å
Volume 117.5 Å³ per formula unit, formation energy -2059 kJ/mol

---

### RbPaF6
Space group Cmme (No. 67), 32 atoms in the conventional cell
Cell: a = 7.934 Å, b = 11.137 Å, c = 6.949 Å
Rb ×4 at 0.0000 0.7500 0.4959; neighbours 10 F at 2.93–3.58 Å
Pa ×4 at 0.7500 0.2500 0.0000; neighbours 8 F at 2.10–2.30 Å
F ×16 at 0.7561 0.1380 0.2438; neighbours 1 Pa at 2.10 Å, 2 Rb at 2.93–2.96 Å
F ×8 at 0.0000 0.8551 0.0093; neighbours 2 Pa at 2.30 Å, 1 Rb at 3.58 Å
Volume 153.5 Å³ per formula unit, formation energy -2856 kJ/mol

---

### PbF2
Space group Pnma (No. 62), 12 atoms in the conventional cell
Cell: a = 6.374 Å, b = 3.857 Å, c = 7.622 Å
Pb ×4 at 0.2554 0.2500 0.8964; neighbours 7 F at 2.38–2.64 Å
F ×4 at 0.4696 0.2500 0.1514; neighbours 3 Pb at 2.38–2.63 Å
F ×4 at 0.6404 0.7500 0.4388; neighbours 4 Pb at 2.42–2.64 Å
Volume 46.9 Å³ per formula unit, formation energy -672 kJ/mol

---

### PbF3
Space group P4_2/mcm (No. 132), 16 atoms in the conventional cell
Cell: a = 5.283 Å, c = 8.884 Å
Pb ×2 at 0.0000 0.0000 0.2500; neighbours 8 F at 2.39–2.77 Å
Pb ×2 at 0.5000 0.5000 0.5000; neighbours 6 F at 2.04–2.08 Å
F ×8 at 0.7011 0.2989 0.3447; neighbours 2 Pb at 2.04–2.39 Å
F ×4 at 0.7780 0.2220 0.0000; neighbours 3 Pb at 2.08–2.77 Å
Volume 62.0 Å³ per formula unit, formation energy -812 kJ/mol


## Crystal structure (±0.03 eV per atom)

### PbF2
Space group Fm-3m (No. 225), 12 atoms in the conventional cell
Cell: a = 5.879 Å
Pb ×4; neighbours 8 F at 2.55 Å
F ×8; neighbours 4 Pb at 2.55 Å
Volume 50.8 Å³ per formula unit, formation energy -6.95 eV per formula unit
Same arrangement of atoms: CaF2, Na2O, Ag2S, RuSi2